## Crystal structure (computed, ±0.03 eV/atom)

### MoW2Te2S4
Space group P3m1 (No. 156), 9 atoms in the conventional cell
Cell: a = 3.264 Å, c = 28.084 Å
Te ×1; neighbours 3 W at 2.68 Å, 6 Te at 3.26 Å
Te ×1; neighbours 3 W at 2.68 Å, 6 Te at 3.26 Å
Mo ×1; neighbours 6 S at 2.43 Å
W ×1; neighbours 6 S at 2.43 Å
W ×1; neighbours 6 Te at 2.68 Å, 6 W at 3.26 Å
S ×1; neighbours 3 Mo at 2.43 Å
S ×1; neighbours 3 W at 2.43 Å
S ×1; neighbours 3 W at 2.43 Å
S ×1; neighbours 3 Mo at 2.43 Å
Volume 259.2 Å³ per formula unit, formation energy -0.560 eV/atom

## Crystal structures (±1.2 kcal/mol per atom)

### MoWTeSeS2
Space group P3m1 (No. 156), 12 atoms in the conventional cell
Cell: a = 3.270 Å, c = 35.009 Å
Te ×1 at 0.3333 0.6667 0.3386; neighbours 3 W at 2.68 Å, 6 Te at 3.27 Å
Te ×1 at 0.3333 0.6667 0.2296; neighbours 3 W at 2.68 Å, 6 Te at 3.27 Å
Mo ×1 at 0.3333 0.6667 0.0950; neighbours 6 S at 2.43 Å
Mo ×1 at 0.3333 0.6667 0.4725; neighbours 6 S at 2.43 Å
W ×1 at 0.6667 0.3333 0.2841; neighbours 6 Te at 2.68 Å, 6 W at 3.27 Å
W ×1 at 0.6667 0.3333 0.6514; neighbours 6 Se at 2.52 Å
Se ×1 at 0.3333 0.6667 0.6991; neighbours 3 W at 2.52 Å
Se ×1 at 0.3333 0.6667 0.6035; neighbours 3 W at 2.52 Å
S ×1 at 0.6667 0.3333 0.0515; neighbours 3 Mo at 2.43 Å
S ×1 at 0.6667 0.3333 0.4289; neighbours 3 Mo at 2.43 Å
S ×1 at 0.6667 0.3333 0.1386; neighbours 3 Mo at 2.43 Å
S ×1 at 0.6667 0.3333 0.5160; neighbours 3 Mo at 2.43 Å
Volume 162.1 Å³ per formula unit, formation energy -83 kcal/mol

### Tl5In3Se8
Space group P-42m (No. 111), 16 atoms in the conventional cell
Cell: a = 7.961 Å, c = 6.841 Å
Tl ×2 at 0.5000 0.0000 0.0000; neighbours 8 Se at 3.37–3.40 Å
Tl ×2 at 0.0000 0.5000 0.5000; neighbours 8 Se at 3.40 Å
Tl ×1 at 0.0000 0.0000 0.5000; neighbours 4 Se at 2.66 Å
In ×1 at 0.5000 0.5000 0.0000; neighbours 4 Se at 2.61 Å
In ×1 at 0.5000 0.5000 0.5000; neighbours 4 Se at 2.61 Å
In ×1 at 0.0000 0.0000 0.0000; neighbours 4 Se at 2.61 Å
Se ×4 at 0.6747 0.3253 0.2503; neighbours 2 In at 2.61 Å, 4 Tl at 3.40 Å
Se ×4 at 0.1779 0.8221 0.7563; neighbours 1 In at 2.61 Å, 5 Tl at 2.66–3.41 Å
Volume 433.6 Å³ per formula unit, formation energy -199 kcal/mol

### Ti3Pd5
Space group P4/mmm (No. 123), 8 atoms in the conventional cell
Cell: a = 3.265 Å, c = 11.582 Å
Ti ×1 at 0.5000 0.5000 0.0000; neighbours 12 Ti at 2.87–3.27 Å, 2 Pd at 2.90 Å
Ti ×2 at 0.0000 0.0000 0.8523; neighbours 5 Pd at 2.60–2.66 Å, 9 Ti at 2.87–3.42 Å
Pd ×1 at 0.5000 0.5000 0.5000; neighbours 14 Pd at 2.71–3.27 Å
Pd ×2 at 0.5000 0.5000 0.7499; neighbours 5 Ti at 2.60–2.90 Å, 9 Pd at 2.74–3.27 Å
Pd ×2 at 0.0000 0.0000 0.6224; neighbours 1 Ti at 2.66 Å, 13 Pd at 2.71–3.27 Å
Volume 123.5 Å³ per formula unit, formation energy -57 kcal/mol

### Na3Sn2Si2PO12
Space group Cc (No. 9), 80 atoms in the conventional cell
Cell: a = 15.390 Å, b = 8.898 Å, c = 8.934 Å, β = 125.09 °
Na ×4 at 0.7443 0.2730 0.9993; neighbours 6 O at 2.32–2.59 Å
Na ×4 at 0.0043 0.6051 0.7529; neighbours 8 O at 2.36–2.78 Å
Na ×4 at 0.8185 0.9291 0.2601; neighbours 7 O at 2.38–2.86 Å
Si ×4 at 0.8555 0.3948 0.7574; neighbours 4 O at 1.61–1.63 Å
Si ×4 at 0.1472 0.3920 0.7422; neighbours 4 O at 1.61–1.64 Å
Sn ×4 at 0.6014 0.2493 0.5578; neighbours 6 O at 1.98–2.11 Å
Sn ×4 at 0.8989 0.7459 0.9355; neighbours 6 O at 1.95–2.16 Å
P ×4 at 0.4987 0.4580 0.7391; neighbours 4 O at 1.52–1.54 Å
O ×4 at 0.1528 0.5759 0.7388; neighbours 1 Si at 1.64 Å, 1 Sn at 2.04 Å, 3 Na at 2.38–2.59 Å
O ×4 at 0.8529 0.5763 0.7563; neighbours 1 Si at 1.62 Å, 1 Sn at 2.01 Å, 2 Na at 2.33–2.36 Å
O ×4 at 0.9349 0.0449 0.5584; neighbours 1 P at 1.53 Å, 1 Sn at 2.07 Å, 1 Na at 2.43 Å
O ×4 at 0.0535 0.0624 0.9029; neighbours 1 P at 1.52 Å, 1 Sn at 2.02 Å
O ×4 at 0.7518 0.3194 0.7294; neighbours 1 Si at 1.61 Å, 1 Sn at 2.00 Å, 2 Na at 2.39–2.51 Å
O ×4 at 0.2527 0.3302 0.7638; neighbours 1 Si at 1.62 Å, 1 Sn at 2.00 Å, 2 Na at 2.38–2.47 Å
O ×4 at 0.8742 0.3529 0.6029; neighbours 1 Si at 1.61 Å, 1 Sn at 1.95 Å, 1 Na at 2.78 Å
O ×4 at 0.1387 0.3649 0.9119; neighbours 1 Si at 1.61 Å, 1 Sn at 1.98 Å, 2 Na at 2.74–2.79 Å
O ×4 at 0.9531 0.3227 0.9504; neighbours 1 Si at 1.63 Å, 1 Sn at 2.01 Å, 2 Na at 2.43–2.86 Å
O ×4 at 0.0477 0.3229 0.5518; neighbours 1 Si at 1.62 Å, 1 Sn at 1.99 Å, 1 Na at 2.44 Å
O ×4 at 0.5819 0.3567 0.7478; neighbours 1 P at 1.53 Å, 1 Sn at 2.11 Å, 2 Na at 2.32–2.55 Å
O ×4 at 0.4168 0.3601 0.7414; neighbours 1 P at 1.54 Å, 1 Sn at 2.16 Å, 3 Na at 2.48–2.61 Å
Volume 250.3 Å³ per formula unit, formation energy -1160 kcal/mol

### Pr2Mn3CoGe4
Space group P-4m2 (No. 115), 10 atoms in the conventional cell
Cell: a = 4.073 Å, c = 10.745 Å
Pr ×2 at 0.5000 0.0000 0.7561; neighbours 9 Ge at 3.15–3.96 Å, 6 Mn at 3.32–3.42 Å, 2 Co at 3.32 Å, 4 Pr at 4.07 Å
Mn ×1 at 0.0000 0.0000 0.5000; neighbours 4 Ge at 2.51 Å, 4 Mn at 2.88 Å, 4 Pr at 3.42 Å
Mn ×1 at 0.0000 0.0000 0.0000; neighbours 4 Ge at 2.44 Å, 4 Co at 2.88 Å, 4 Pr at 3.32 Å
Mn ×1 at 0.5000 0.5000 0.5000; neighbours 4 Ge at 2.51 Å, 4 Mn at 2.88 Å, 4 Pr at 3.42 Å
Co ×1 at 0.5000 0.5000 0.0000; neighbours 4 Ge at 2.44 Å, 4 Mn at 2.88 Å, 4 Pr at 3.32 Å
Ge ×2 at 0.0000 0.5000 0.8757; neighbours 2 Co at 2.44 Å, 2 Mn at 2.44 Å, 1 Ge at 2.57 Å, 5 Pr at 3.15–3.96 Å
Ge ×2 at 0.5000 0.0000 0.3639; neighbours 4 Mn at 2.51 Å, 1 Ge at 2.57 Å, 4 Pr at 3.16 Å
Volume 178.3 Å³ per formula unit, formation energy -145 kcal/mol

### LiSn3P6O20
Space group P2_1 (No. 4), 60 atoms in the conventional cell
Cell: a = 8.125 Å, b = 12.177 Å, c = 8.822 Å, β = 105.24 °
Li ×2 at 0.7918 0.4744 0.4651; neighbours 3 O at 1.84–2.04 Å
Sn ×2 at 0.2748 0.9994 0.9222; neighbours 5 O at 2.11–2.77 Å
Sn ×2 at 0.2550 0.2634 0.2783; neighbours 6 O at 2.00–2.07 Å
Sn ×2 at 0.2721 0.7566 0.2244; neighbours 6 O at 2.07–2.66 Å
P ×2 at 0.1826 0.3142 0.9052; neighbours 4 O at 1.48–1.58 Å
P ×2 at 0.3437 0.6792 0.5879; neighbours 4 O at 1.50–1.57 Å
P ×2 at 0.1612 0.7809 0.7786; neighbours 4 O at 1.49–1.62 Å
P ×2 at 0.2985 0.2163 0.6407; neighbours 4 O at 1.49–1.62 Å
P ×2 at 0.4053 0.0102 0.3117; neighbours 4 O at 1.50–1.61 Å
P ×2 at 0.6976 0.9945 0.8812; neighbours 4 O at 1.50–1.62 Å
O ×2 at 0.2374 0.6727 0.7132; neighbours 2 P at 1.57–1.62 Å
O ×2 at 0.2871 0.2979 0.7819; neighbours 2 P at 1.56–1.62 Å
O ×2 at 0.4173 0.5603 0.5836; neighbours 2 P at 1.57–1.61 Å
O ×2 at 0.2104 0.4395 0.9503; neighbours 2 P at 1.58–1.62 Å
O ×2 at 0.2002 0.1134 0.6410; neighbours 1 P at 1.49 Å, 1 Li at 1.94 Å, 1 Sn at 2.77 Å
O ×2 at 0.1469 0.8719 0.6631; neighbours 1 P at 1.49 Å, 1 Li at 1.84 Å, 1 Sn at 2.73 Å
O ×2 at 0.7315 0.7463 0.9518; neighbours 1 P at 1.52 Å, 1 Sn at 2.07 Å
O ×2 at 0.5149 0.2605 0.3514; neighbours 1 P at 1.50 Å, 1 Sn at 2.04 Å
O ×2 at 0.2341 0.2890 0.4960; neighbours 1 P at 1.53 Å, 1 Sn at 2.00 Å
O ×2 at 0.9955 0.7395 0.8061; neighbours 1 P at 1.52 Å, 1 Sn at 2.00 Å
O ×2 at 0.7169 0.3137 0.0641; neighbours 1 P at 1.53 Å, 2 Sn at 2.26–2.66 Å
O ×2 at 0.5121 0.6942 0.3289; neighbours 1 P at 1.52 Å, 1 Sn at 2.07 Å
O ×2 at 0.9989 0.2939 0.8325; neighbours 1 P at 1.48 Å, 1 Sn at 2.17 Å
O ×2 at 0.2238 0.7006 0.4303; neighbours 1 P at 1.50 Å, 1 Sn at 2.07 Å
O ×2 at 0.7782 0.1066 0.8910; neighbours 1 P at 1.51 Å, 1 Sn at 2.08 Å
O ×2 at 0.3555 0.9149 0.3987; neighbours 1 P at 1.50 Å, 1 Li at 2.04 Å, 1 Sn at 2.45 Å
O ×2 at 0.5606 0.4805 0.8423; neighbours 1 P at 1.50 Å, 1 Sn at 2.17 Å
O ×2 at 0.4912 0.4910 0.1399; neighbours 1 P at 1.50 Å, 1 Sn at 2.11 Å
O ×2 at 0.7522 0.9254 0.7583; neighbours 1 P at 1.53 Å, 1 Sn at 2.00 Å
O ×2 at 0.2700 0.0992 0.3007; neighbours 1 P at 1.53 Å, 1 Sn at 2.01 Å
Volume 421.1 Å³ per formula unit, formation energy -1563 kcal/mol

### Cr2Fe3N4
Space group C2/c (No. 15), 36 atoms in the conventional cell
Cell: a = 10.461 Å, b = 6.384 Å, c = 5.174 Å, β = 94.56 °
Cr ×8 at 0.6862 0.1193 0.6251; neighbours 4 N at 1.87–1.94 Å, 2 Fe at 2.55–2.64 Å, 1 Cr at 2.55 Å
Fe ×8 at 0.8880 0.0883 0.9794; neighbours 3 N at 1.85–1.98 Å, 2 Fe at 2.59 Å
Fe ×4 at 0.5000 0.8929 0.7500; neighbours 6 N at 2.00–2.05 Å, 4 Cr at 2.55–2.64 Å, 2 Fe at 2.60 Å
N ×8 at 0.3688 0.6739 0.6223; neighbours 3 Fe at 1.85–2.03 Å, 2 Cr at 1.90–1.94 Å
N ×8 at 0.6093 0.1090 0.9392; neighbours 2 Cr at 1.87–1.89 Å, 3 Fe at 1.98–2.05 Å
Volume 86.1 Å³ per formula unit, formation energy -5 kcal/mol

### K2PS3
Space group P2_1/c (No. 14), 48 atoms in the conventional cell
Cell: a = 13.142 Å, b = 11.826 Å, c = 8.298 Å, β = 91.33 °
K ×4 at 0.0892 0.2632 0.2727; neighbours 7 S at 3.15–3.81 Å
K ×4 at 0.1757 0.5696 0.6592; neighbours 7 S at 3.16–3.42 Å
K ×4 at 0.5639 0.6970 0.8588; neighbours 8 S at 3.20–3.77 Å
K ×4 at 0.2965 0.8872 0.7158; neighbours 7 S at 3.13–3.53 Å
P ×4 at 0.4294 0.5042 0.5736; neighbours 3 S at 2.01–2.03 Å, 1 P at 2.25 Å
P ×4 at 0.0713 0.9688 0.5627; neighbours 3 S at 2.02 Å, 1 P at 2.25 Å
S ×4 at 0.0943 0.6903 0.9805; neighbours 1 P at 2.03 Å, 5 K at 3.21–3.39 Å
S ×4 at 0.0457 0.9707 0.8020; neighbours 1 P at 2.02 Å, 5 K at 3.16–3.53 Å
S ×4 at 0.1842 0.4248 0.9985; neighbours 1 P at 2.03 Å, 5 K at 3.15–3.77 Å
S ×4 at 0.6760 0.5961 0.5379; neighbours 1 P at 2.03 Å, 5 K at 3.20–3.81 Å
S ×4 at 0.5338 0.9529 0.7020; neighbours 1 P at 2.01 Å, 4 K at 3.20–3.39 Å
S ×4 at 0.3899 0.6700 0.5635; neighbours 1 P at 2.03 Å, 5 K at 3.13–3.33 Å
Volume 161.2 Å³ per formula unit, formation energy -154 kcal/mol

## Polymorphs of MgMoW2Te4S2 (±7 meV/atom)

A) P1, 332.7 Å³ per formula unit, relative energy 16 meV/atom; a = 3.382 Å, b = 3.382 Å, c = 33.613 Å, α = 90.1 °, β = 92.1 °, γ = 120.0 °
   Mg: 1 S at 2.70 Å, 1 Te at 3.10 Å
   Te: 0 to 3 Mo at 2.69 Å, 0 to 3 W at 2.69 Å, 0 to 1 Mg at 3.10 Å
   Mo: 6 Te at 2.69 Å, 6 Mo at 3.38 Å
   W: 0 to 6 Te at 2.69 Å, 0 to 6 W at 3.38 Å, 0 to 6 S at 2.45 Å
   S: 3 W at 2.45 Å, 0 to 1 Mg at 2.70 Å
B) Cm, 331.0 Å³ per formula unit, relative energy 16 meV/atom; a = 5.859 Å, b = 3.383 Å, c = 33.428 Å, β = 92.4 °
   Mg: 1 S at 2.70 Å, 1 Te at 3.10 Å
   Te: 0 to 3 Mo at 2.69 Å, 0 to 3 W at 2.69 Å, 0 to 1 Mg at 3.10 Å
   Mo: 6 Te at 2.69 Å, 6 Mo at 3.38 Å
   W: 0 to 6 Te at 2.69 Å, 0 to 6 W at 3.38 Å, 0 to 6 S at 2.45 Å
   S: 3 W at 2.45 Å, 0 to 1 Mg at 2.70 Å
C) P3m1, 227.0 Å³ per formula unit, relative energy 0 meV/atom; a = 3.372 Å, c = 23.057 Å
   Mg: 2 Te at 3.09–3.13 Å, 6 Mg at 3.37 Å
   Te: 0 to 3 Mo at 2.69 Å, 0 to 1 Mg at 3.09–3.13 Å, 0 to 3 W at 2.69 Å
   Mo: 6 Te at 2.69 Å, 6 Mo at 3.37 Å
   W: 0 to 6 Te at 2.69 Å, 0 to 6 W at 3.37 Å, 0 to 6 S at 2.46 Å
   S: 3 W at 2.46 Å

## Polymorphs of Mo3WTe2Se4S2 (±8 kJ/mol)

1) P3m1, 325.5 Å³ per formula unit, relative energy 19.5 kJ/mol
   Te: 3 Mo at 2.68 Å, 6 Te at 3.30 Å
   Mo: 0 to 6 Te at 2.68 Å, 0 to 6 Mo at 3.30 Å, 0 to 6 Se at 2.52 Å, 0 to 6 S at 2.43 Å
   W: 6 Se at 2.53 Å
   Se: 0 to 3 W at 2.53 Å, 0 to 3 Mo at 2.52 Å
   S: 3 Mo at 2.43 Å

2) P3m1, 335.7 Å³ per formula unit, relative energy 0.0 kJ/mol
   Te: 3 Mo at 2.68 Å, 6 Te at 3.29 Å
   Mo: 0 to 6 Se at 2.52 Å, 0 to 6 Te at 2.68 Å, 0 to 6 Mo at 3.29 Å
   W: 6 S at 2.44 Å
   Se: 3 Mo at 2.52 Å
   S: 3 W at 2.44 Å

3) P3m1, 336.2 Å³ per formula unit, relative energy 41.3 kJ/mol
   Te: 3 W at 2.69 Å, 6 Te at 3.30 Å
   Mo: 0 to 6 S at 2.43 Å, 0 to 6 Se at 2.52 Å
   W: 6 Te at 2.69 Å, 6 W at 3.30 Å
   Se: 3 Mo at 2.52 Å
   S: 3 Mo at 2.43 Å

4) P3m1, 329.6 Å³ per formula unit, relative energy 19.9 kJ/mol
   Te: 3 Mo at 2.68 Å, 6 Te at 3.30 Å
   Mo: 0 to 6 S at 2.43 Å, 0 to 6 Se at 2.52 Å, 0 to 6 Te at 2.68 Å, 0 to 6 Mo at 3.30 Å
   W: 6 Se at 2.53 Å
   Se: 0 to 3 W at 2.53 Å, 0 to 3 Mo at 2.52 Å
   S: 3 Mo at 2.43 Å

5) P3m1, 332.5 Å³ per formula unit, relative energy 18.7 kJ/mol
   Te: 3 Mo at 2.68 Å, 6 Te at 3.30 Å
   Mo: 0 to 6 Se at 2.52 Å, 0 to 6 Te at 2.68 Å, 0 to 6 Mo at 3.30 Å, 0 to 6 S at 2.43 Å
   W: 6 Se at 2.53 Å
   Se: 0 to 3 W at 2.53 Å, 0 to 3 Mo at 2.52 Å
   S: 3 Mo at 2.43 Å

6) P3m1, 326.1 Å³ per formula unit, relative energy 21.0 kJ/mol
   Te: 3 Mo at 2.68 Å, 6 Te at 3.30 Å
   Mo: 0 to 6 Se at 2.52 Å, 0 to 6 S at 2.43 Å, 0 to 6 Te at 2.68 Å, 0 to 6 Mo at 3.30 Å
   W: 6 Se at 2.53 Å
   Se: 0 to 3 Mo at 2.52 Å, 0 to 3 W at 2.53 Å
   S: 3 Mo at 2.43 Å

7) P3m1, 332.5 Å³ per formula unit, relative energy 1.8 kJ/mol
   Te: 3 Mo at 2.68 Å, 6 Te at 3.30 Å
   Mo: 0 to 6 Se at 2.52 Å, 0 to 6 Te at 2.68 Å, 0 to 6 Mo at 3.30 Å
   W: 6 S at 2.44 Å
   Se: 3 Mo at 2.52 Å
   S: 3 W at 2.44 Å

8) P3m1, 325.6 Å³ per formula unit, relative energy 3.2 kJ/mol
   Te: 3 Mo at 2.68 Å, 6 Te at 3.30 Å
   Mo: 0 to 6 Se at 2.52 Å, 0 to 6 Te at 2.68 Å, 0 to 6 Mo at 3.30 Å
   W: 6 S at 2.44 Å
   Se: 3 Mo at 2.52 Å
   S: 3 W at 2.44 Å